# Crystal structures (computed, from a machine-learned potential, ±5 kJ/mol per atom)

### Cs2LiTbCl6
Space group Fm-3m (No. 225), 40 atoms in the conventional cell
Cell: a = 10.384 Å
Cs ×8 at 0.2500 0.2500 0.7500; neighbours 12 Cl at 3.67 Å
Li ×4 at 0.0000 0.0000 0.5000; neighbours 6 Cl at 2.56 Å
Tb ×4 at 0.0000 0.5000 0.5000; neighbours 6 Cl at 2.63 Å
Cl ×24 at 0.7534 0.0000 0.5000; neighbours 1 Li at 2.56 Å, 1 Tb at 2.63 Å, 4 Cs at 3.67 Å
Volume 280.0 Å³ per formula unit, formation energy −2394 kJ/mol

### Li2Mo4O13
Space group P-1 (No. 2), 57 atoms in the conventional cell
Cell: a = 8.193 Å, b = 8.587 Å, c = 11.473 Å, α = 111.35 °, β = 94.52 °, γ = 96.26 °
Li ×2 at 0.6917 0.0331 0.3768; neighbours 5 O at 1.94–2.24 Å
Li ×2 at 0.7077 0.4828 0.9957; neighbours 5 O at 1.93–2.26 Å
Li ×2 at 0.8959 0.0086 0.6272; neighbours 5 O at 1.88–2.45 Å
Mo ×2 at 0.0286 0.8358 0.0349; neighbours 6 O at 1.71–2.55 Å
Mo ×2 at 0.6334 0.8514 0.0331; neighbours 6 O at 1.70–2.53 Å
Mo ×2 at 0.7716 0.6810 0.3670; neighbours 6 O at 1.68–2.39 Å
Mo ×2 at 0.3759 0.6956 0.3623; neighbours 6 O at 1.69–2.39 Å
Mo ×2 at 0.5846 0.6726 0.6361; neighbours 6 O at 1.69–2.49 Å
Mo ×2 at 0.9748 0.6552 0.6354; neighbours 6 O at 1.69–2.31 Å
O ×2 at 0.9408 0.0771 0.8037; neighbours 1 Mo at 1.71 Å, 1 Li at 1.88 Å
O ×2 at 0.9833 0.7145 0.7940; neighbours 2 Mo at 1.69–2.55 Å
O ×2 at 0.8878 0.1937 0.3829; neighbours 1 Mo at 1.71 Å, 1 Li at 1.98 Å
O ×1 at 0.5000 0.0000 0.0000; neighbours 2 Mo at 1.89 Å
O ×2 at 0.4915 0.6719 0.9933; neighbours 1 Mo at 1.72 Å, 1 Li at 2.03 Å
O ×2 at 0.4056 0.1831 0.6117; neighbours 2 Mo at 1.91–1.94 Å, 1 Li at 1.99 Å
O ×2 at 0.4404 0.4638 0.5983; neighbours 4 Mo at 1.92–2.49 Å
O ×2 at 0.4492 0.7845 0.5846; neighbours 2 Mo at 1.75–2.39 Å, 1 Li at 1.99 Å
O ×2 at 0.3895 0.2381 0.2045; neighbours 2 Mo at 1.69–2.53 Å
O ×2 at 0.3432 0.6189 0.2028; neighbours 1 Mo at 1.69 Å, 1 Li at 2.11 Å
O ×2 at 0.3414 0.0659 0.8064; neighbours 1 Mo at 1.70 Å, 1 Li at 1.94 Å
O ×2 at 0.2483 0.4186 0.7909; neighbours 1 Mo at 1.68 Å, 1 Li at 2.26 Å
O ×2 at 0.2148 0.2334 0.4092; neighbours 3 Mo at 1.94–2.39 Å, 1 Li at 2.05 Å
O ×2 at 0.2553 0.5096 0.3899; neighbours 3 Mo at 1.92–2.16 Å
O ×2 at 0.2612 0.8589 0.4121; neighbours 1 Mo at 1.72 Å, 2 Li at 1.94–2.24 Å
O ×2 at 0.1528 0.0034 0.9925; neighbours 3 Mo at 1.90–2.22 Å
O ×2 at 0.1886 0.2907 0.9984; neighbours 2 Mo at 1.91–1.97 Å, 1 Li at 2.01 Å
O ×2 at 0.1419 0.6729 0.9976; neighbours 1 Mo at 1.71 Å, 1 Li at 1.93 Å
O ×2 at 0.0836 0.1429 0.5971; neighbours 1 Mo at 1.72 Å, 2 Li at 1.95–2.45 Å
O ×2 at 0.0883 0.4626 0.5820; neighbours 3 Mo at 1.91–2.31 Å
Volume 247.0 Å³ per formula unit, formation energy −3801 kJ/mol

### La3Cd
Space group Pm-3m (No. 221), 4 atoms in the conventional cell
Cell: a = 5.043 Å
La ×3 at 0.5000 0.0000 0.0000; neighbours 14 La at 3.57–5.04 Å, 4 Cd at 3.57 Å
Cd ×1 at 0.5000 0.5000 0.5000; neighbours 12 La at 3.57 Å
Volume 128.3 Å³ per formula unit, formation energy −46 kJ/mol

### Li6Co2OF11
Space group P1 (No. 1), 20 atoms in the conventional cell
Cell: a = 5.026 Å, b = 5.316 Å, c = 8.499 Å, α = 73.15 °, β = 88.93 °, γ = 63.47 °
Li ×1 at 0.2483 0.5660 0.0926; neighbours 5 F at 1.84–2.14 Å, 1 O at 2.41 Å
Li ×1 at 0.6995 0.5527 0.5554; neighbours 6 F at 1.87–2.23 Å
Li ×1 at 0.5639 0.9200 0.1772; neighbours 5 F at 1.84–2.11 Å, 1 O at 2.45 Å
Li ×1 at 0.9956 0.9699 0.6775; neighbours 6 F at 1.93–2.14 Å
Li ×1 at 0.3178 0.3866 0.4430; neighbours 6 F at 1.82–2.32 Å
Li ×1 at 0.4264 0.1158 0.8114; neighbours 5 F at 1.79–2.19 Å
Co ×1 at 0.9894 0.0277 0.3225; neighbours 1 O at 1.64 Å, 5 F at 1.84–1.96 Å
Co ×1 at 0.7458 0.4911 0.9097; neighbours 5 F at 1.85–1.96 Å, 1 O at 2.16 Å
O ×1 at 0.0213 0.2388 0.1478; neighbours 2 Co at 1.64–2.16 Å, 2 Li at 2.41–2.45 Å
F ×1 at 0.9747 0.7536 0.2193; neighbours 3 Li at 1.84–2.32 Å, 1 Co at 1.93 Å
F ×1 at 0.4763 0.7559 0.7179; neighbours 1 Co at 1.88 Å, 3 Li at 2.01–2.19 Å
F ×1 at 0.4186 0.7595 0.3644; neighbours 3 Li at 1.87–2.18 Å, 1 Co at 1.95 Å
F ×1 at 0.0271 0.2420 0.4605; neighbours 3 Li at 1.92–2.09 Å, 1 Co at 1.92 Å
F ×1 at 0.5430 0.2667 0.9707; neighbours 1 Co at 1.85 Å, 3 Li at 1.97–2.14 Å
F ×1 at 0.9643 0.7727 0.5140; neighbours 1 Co at 1.84 Å, 3 Li at 2.01–2.27 Å
F ×1 at 0.4776 0.7637 0.0219; neighbours 3 Li at 1.87–2.10 Å, 1 Co at 1.96 Å
F ×1 at 0.9634 0.7015 0.8919; neighbours 1 Co at 1.86 Å, 2 Li at 1.98–2.02 Å
F ×1 at 0.5745 0.2499 0.6312; neighbours 4 Li at 1.79–1.93 Å
F ×1 at 0.5506 0.2335 0.2818; neighbours 3 Li at 1.91–2.08 Å, 1 Co at 1.96 Å
F ×1 at 0.0138 0.2605 0.7887; neighbours 3 Li at 1.85–2.23 Å, 1 Co at 1.89 Å
Volume 192.8 Å³ per formula unit, formation energy −4997 kJ/mol